Relaxed crystal structures (calculated, from a machine-learned potential, ±0.03 eV per atom)

Hg2Os2O7
Space group Fd-3m (No. 227), 88 atoms in the conventional cell, origin choice 2
Cell: a = 10.210 Å
Hg ×16 at 0.5000 0.5000 0.5000
Os ×16 at 0.5000 0.0000 0.5000
O ×8 at 0.3750 0.3750 0.3750
O ×48 at 0.3750 0.8750 0.1834
Volume 133.0 Å³ per formula unit, formation energy -9.09 eV per formula unit
Same arrangement of atoms: Ho2Ge2O7, Dy2V2O7, La2Tb2O7, Er2Mn2O7

FeAs2O7
Space group C2 (No. 5), 20 atoms in the conventional cell
Cell: a = 6.542 Å, b = 7.972 Å, c = 4.669 Å, β = 101.43 °
Fe ×2 at 0.0000 0.8893 0.5000
As ×4 at 0.2138 0.5363 0.9099
O ×4 at 0.3893 0.5618 0.2203
O ×4 at 0.2639 0.3937 0.6608
O ×4 at 0.1414 0.7220 0.7723
O ×2 at 0.0000 0.4358 0.0000
Volume 119.3 Å³ per formula unit, formation energy -12.66 eV per formula unit

Tl4SbAs3Se8
Space group P1 (No. 1), 16 atoms in the conventional cell
Cell: a = 4.656 Å, b = 5.775 Å, c = 16.933 Å, α = 90.20 °, β = 90.21 °, γ = 111.62 °
Tl ×1 at 0.6775 0.6709 0.9946
Tl ×1 at 0.8344 0.8473 0.7512
Tl ×1 at 0.3265 0.3393 0.4957
Tl ×1 at 0.1658 0.1540 0.2554
Sb ×1 at 0.2352 0.1373 0.0028
As ×1 at 0.2592 0.3855 0.7480
As ×1 at 0.7511 0.8795 0.5006
As ×1 at 0.7421 0.6139 0.2507
Se ×1 at 0.0232 0.4744 0.8618
Se ×1 at 0.5199 0.0134 0.6080
Se ×1 at 0.9750 0.5204 0.3646
Se ×1 at 0.4883 0.9715 0.1153
Se ×1 at 0.4863 0.0235 0.8818
Se ×1 at 0.0209 0.5124 0.6405
Se ×1 at 0.5148 0.9658 0.3865
Se ×1 at 0.9797 0.4909 0.1425
Volume 423.3 Å³ per formula unit, formation energy -1.23 eV per formula unit

LiCo2O2F3
Space group Cmcm (No. 63), 32 atoms in the conventional cell
Cell: a = 3.583 Å, b = 9.837 Å, c = 10.089 Å
Li ×4 at 0.5000 0.1795 0.2500
Co ×8 at 0.5000 0.1439 0.5600
O ×8 at 0.5000 0.3239 0.4440
F ×8 at 0.5000 0.0467 0.1172
F ×4 at 0.5000 0.2307 0.7500
Volume 88.9 Å³ per formula unit, formation energy -15.22 eV per formula unit